Crystal structures (calculated, from a machine-learned potential, ±0.7 kcal/mol per atom)

### Sr2Mn2GaO7
Space group Ima2 (No. 46), 48 atoms in the conventional cell
Cell: a = 23.908 Å, b = 5.304 Å, c = 5.215 Å
Sr ×8 at 0.8462 0.9906 0.0040; neighbours 9 O at 2.43–2.92 Å
Mn ×8 at 0.5756 0.4976 0.0059; neighbours 5 O at 1.86–2.44 Å
Ga ×4 at 0.7500 0.4291 0.9545; neighbours 4 O at 1.85–1.88 Å
O ×8 at 0.9243 0.7489 0.7546; neighbours 2 Mn at 1.87 Å, 2 Sr at 2.61 Å
O ×4 at 0.7500 0.3951 0.5963; neighbours 2 Ga at 1.87 Å, 2 Sr at 2.43 Å
O ×8 at 0.6774 0.9690 0.5182; neighbours 1 Ga at 1.85 Å, 1 Mn at 2.44 Å, 4 Sr at 2.50–2.92 Å
O ×8 at 0.5817 0.2498 0.2558; neighbours 2 Mn at 1.86 Å, 2 Sr at 2.56 Å
Volume 165.3 Å³ per formula unit, formation energy -621 kcal/mol

### Sr4Mn2Ga2O11
Space group Cm (No. 8), 38 atoms in the conventional cell
Cell: a = 7.714 Å, b = 15.208 Å, c = 5.465 Å, β = 134.79 °
Sr ×4 at 0.2461 0.3709 0.9969; neighbours 11 O at 2.50–3.02 Å
Sr ×4 at 0.7523 0.3714 0.9982; neighbours 11 O at 2.49–3.00 Å
Mn ×4 at 0.2540 0.2496 0.5017; neighbours 6 O at 1.80–2.06 Å
Ga ×2 at 0.2756 0.0000 0.5507; neighbours 5 O at 1.80–2.07 Å
Ga ×2 at 0.2393 0.5000 0.4772; neighbours 5 O at 1.80–2.03 Å
O ×4 at 0.2698 0.3673 0.5405; neighbours 1 Mn at 1.80 Å, 1 Ga at 2.03 Å, 4 Sr at 2.63–2.85 Å
O ×4 at 0.6994 0.3834 0.4003; neighbours 1 Ga at 1.87 Å, 1 Mn at 2.06 Å, 4 Sr at 2.50–3.01 Å
O ×4 at 0.4856 0.2347 0.9737; neighbours 2 Mn at 1.85–2.06 Å, 4 Sr at 2.49–2.86 Å
O ×4 at 0.9888 0.2506 0.4831; neighbours 2 Mn at 1.88–1.98 Å, 4 Sr at 2.63–2.73 Å
O ×2 at 0.0083 0.5000 0.0144; neighbours 2 Ga at 1.80 Å, 4 Sr at 2.73 Å
O ×2 at 0.0594 0.5000 0.5825; neighbours 2 Ga at 1.84–2.07 Å, 4 Sr at 2.54–3.00 Å
O ×2 at 0.0254 0.0000 0.5861; neighbours 2 Ga at 1.84–2.07 Å, 4 Sr at 2.53–3.02 Å
Volume 227.5 Å³ per formula unit, formation energy -1125 kcal/mol

### Sr2MnGaO5
Space group Fmmm (No. 69), 72 atoms in the conventional cell
Cell: a = 7.614 Å, b = 7.708 Å, c = 16.253 Å
Sr ×16 at 0.5000 0.7374 0.6395; neighbours 9 O at 2.37–2.95 Å
Mn ×8 at 0.7500 0.0000 0.2500; neighbours 6 O at 1.91–2.37 Å
Ga ×8 at 0.3183 0.0000 0.5000; neighbours 4 O at 1.83–1.91 Å
O ×8 at 0.5000 0.0000 0.7444; neighbours 2 Mn at 1.91 Å, 4 Sr at 2.63–2.65 Å
O ×8 at 0.7500 0.7500 0.2500; neighbours 2 Mn at 1.93 Å, 4 Sr at 2.62 Å
O ×8 at 0.5000 0.8286 0.5000; neighbours 2 Ga at 1.91 Å, 2 Sr at 2.37 Å
O ×16 at 0.2282 0.0000 0.6045; neighbours 1 Ga at 1.83 Å, 1 Mn at 2.37 Å, 4 Sr at 2.59–2.95 Å
Volume 119.2 Å³ per formula unit, formation energy -556 kcal/mol

### Sr2MnGaO5
Space group Ima2 (No. 46), 36 atoms in the conventional cell
Cell: a = 16.079 Å, b = 5.517 Å, c = 5.355 Å
Sr ×8 at 0.8887 0.0146 0.0033; neighbours 9 O at 2.44–3.14 Å
Mn ×4 at 0.5000 0.0000 0.5065; neighbours 6 O at 1.92–2.35 Å
Ga ×4 at 0.7500 0.5704 0.9637; neighbours 4 O at 1.83–1.88 Å
O ×4 at 0.7500 0.6248 0.6171; neighbours 2 Ga at 1.87 Å, 2 Sr at 2.44 Å
O ×8 at 0.6449 0.4547 0.0239; neighbours 1 Ga at 1.83 Å, 1 Mn at 2.35 Å, 4 Sr at 2.49–3.14 Å
O ×8 at 0.9943 0.7482 0.7556; neighbours 2 Mn at 1.92 Å, 4 Sr at 2.61–2.65 Å
Volume 118.8 Å³ per formula unit, formation energy -561 kcal/mol